Relaxed crystal structure (calculated, ±0.03 eV per atom)

### CuYS2
Space group Pnma (No. 62), 16 atoms in the conventional cell
Cell: a = 13.375 Å, b = 3.945 Å, c = 6.240 Å
Y ×4 at 0.6346 0.2500 0.5051
Cu ×4 at 0.0482 0.7500 0.3829
S ×4 at 0.7056 0.7500 0.2659
S ×4 at 0.5382 0.7500 0.7418
Volume 82.3 Å³ per formula unit, formation energy -6.61 eV per formula unit